Crystal structures (computed, ±0.05 eV per atom)

### Ce2FeSe2O2
Space group Cmc2_1 (No. 36), 56 atoms in the conventional cell
Cell: a = 3.932 Å, b = 16.143 Å, c = 17.098 Å
Ce ×4 at 0.5000 0.7321 0.4097
Ce ×4 at 0.0000 0.7745 0.5931
Ce ×4 at 0.0000 0.9271 0.4148
Ce ×4 at 0.5000 0.5755 0.5857
Fe ×4 at 0.5000 0.8662 0.2502
Fe ×4 at 0.0000 0.5887 0.2773
Se ×4 at 0.0000 0.5817 0.4277
Se ×4 at 0.5000 0.9239 0.5645
Se ×4 at 0.0000 0.9985 0.2487
Se ×4 at 0.0000 0.7386 0.2503
O ×4 at 0.0000 0.7914 0.4553
O ×4 at 0.5000 0.7117 0.5465
O ×4 at 0.5000 0.8714 0.3616
O ×4 at 0.0000 0.6310 0.6386
Volume 135.7 Å³ per formula unit, formation energy -17.72 eV per formula unit

### SrEuDyMnO6
Space group F-43m (No. 216), 40 atoms in the conventional cell
Cell: a = 8.006 Å
Sr ×4 at 0.7500 0.7500 0.7500
Eu ×4 at 0.2500 0.7500 0.7500
Dy ×4 at 0.0000 0.5000 0.0000
Mn ×4 at 0.0000 0.5000 0.5000
O ×24 at 0.7671 0.0000 0.0000
Volume 128.3 Å³ per formula unit, formation energy -29.18 eV per formula unit
Same arrangement of atoms: SrSmHfTiO6, KLaHfTiO6, KLaDyMnO6, KCaGdWO6

### TbPt2
Space group Fd-3m (No. 227), 24 atoms in the conventional cell, origin choice 2
Cell: a = 7.597 Å
Tb ×8 at 0.6250 0.1250 0.1250
Pt ×16 at 0.7500 0.5000 0.2500
Volume 54.8 Å³ per formula unit, formation energy -3.33 eV per formula unit
Same arrangement of atoms: NdRh2, PrRh2, TbNi2, Cr2Fe

### AlFe3Se2ClO8
Space group P-1 (No. 2), 30 atoms in the conventional cell
Cell: a = 5.730 Å, b = 7.802 Å, c = 9.805 Å, α = 84.30 °, β = 80.41 °, γ = 88.52 °
Al ×2 at 0.3057 0.8483 0.7679
Fe ×1 at 0.5000 0.0000 0.0000
Fe ×1 at 0.5000 0.0000 0.5000
Fe ×1 at 0.0000 0.0000 0.0000
Fe ×2 at 0.7837 0.7595 0.2465
Fe ×1 at 0.0000 0.0000 0.5000
Se ×2 at 0.7877 0.6342 0.9066
Se ×2 at 0.7152 0.6123 0.5755
Cl ×2 at 0.2089 0.8064 0.1814
O ×2 at 0.2892 0.0335 0.8702
O ×2 at 0.2467 0.3948 0.9220
O ×2 at 0.6952 0.5960 0.4084
O ×2 at 0.5592 0.7766 0.8795
O ×2 at 0.5209 0.2432 0.3842
O ×2 at 0.0584 0.2551 0.4300
O ×2 at 0.0257 0.7749 0.8725
O ×2 at 0.2205 0.0114 0.6320
Volume 215.0 Å³ per formula unit, formation energy -21.86 eV per formula unit

### Ge19P4Br4
Space group P-43n (No. 218), 54 atoms in the conventional cell
Cell: a = 10.376 Å
Ge ×24 at 0.9983 0.1182 0.3075
Ge ×8 at 0.1846 0.1846 0.1846
Ge ×6 at 0.0000 0.2500 0.5000
P ×8 at 0.8158 0.8158 0.8158
Br ×6 at 0.0000 0.5000 0.2500
Br ×2 at 0.0000 0.0000 0.0000
Volume 558.6 Å³ per formula unit, formation energy -6.19 eV per formula unit
Same arrangement of atoms: Ge19Sb4Br4, Ge19As4Br4, Ge19P4I4

### CuTaS2
Space group P6_3mc (No. 186), 8 atoms in the conventional cell
Cell: a = 3.332 Å, c = 13.399 Å
Ta ×2 at 0.6667 0.3333 0.7452
Cu ×2 at 0.6667 0.3333 0.9661
S ×2 at 0.6667 0.3333 0.3644
S ×2 at 0.3333 0.6667 0.6303
Volume 64.4 Å³ per formula unit, formation energy -3.79 eV per formula unit
Same arrangement of atoms: ZnMoN2, CuNbSe2

### Li2FeF4
Space group P4/mbm (No. 127), 14 atoms in the conventional cell
Cell: a = 8.399 Å, c = 3.209 Å
Li ×4 at 0.2621 0.2379 0.0000
Fe ×2 at 0.0000 0.5000 0.5000
F ×4 at 0.1127 0.3873 0.0000
F ×4 at 0.1694 0.6694 0.5000
Volume 113.2 Å³ per formula unit, formation energy -19.52 eV per formula unit
Same arrangement of atoms: Li2MnF4

### SrFe2S2O
Space group Pmmn (No. 59), 12 atoms in the conventional cell, origin choice 2
Cell: a = 3.870 Å, b = 9.359 Å, c = 6.355 Å
Sr ×2 at 0.7500 0.7500 0.9732
Fe ×4 at 0.7500 0.0860 0.6200
S ×4 at 0.7500 0.4543 0.2591
O ×2 at 0.7500 0.2500 0.7886
Volume 115.1 Å³ per formula unit, formation energy -8.91 eV per formula unit